## Tellurides of Co (computed, ±0.03 eV per atom of the compound)

| compound | Te per Co | formation energy per Co (eV) | formation energy per Te (eV) |
| --- | --- | --- | --- |
| Co5Te6 | 1.20 | −0.46 | −0.38 |
| CoTe2 | 2.00 | −0.81 | −0.40 |